Relaxed crystal structures (calculated, ±0.7 kcal/mol per atom)

AgIn2Te3Cl
Space group P4/mmm (No. 123), 7 atoms in the conventional cell
Cell: a = 4.210 Å, c = 11.129 Å
In ×2 at 0.5000 0.5000 0.7308; neighbours 1 Cl at 2.57 Å, 5 Te at 2.98 Å
Ag ×1 at 0.0000 0.0000 0.0000; neighbours 6 Te at 2.80–2.98 Å
Te ×2 at 0.0000 0.0000 0.7487; neighbours 1 Ag at 2.80 Å, 4 In at 2.98 Å
Te ×1 at 0.5000 0.5000 0.0000; neighbours 4 Ag at 2.98 Å, 2 In at 3.00 Å
Cl ×1 at 0.5000 0.5000 0.5000; neighbours 2 In at 2.57 Å
Volume 197.2 Å³ per formula unit, formation energy -62 kcal/mol

KAgCl3
Space group P4mm (No. 99), 5 atoms in the conventional cell
Cell: a = 4.993 Å, c = 4.994 Å
K ×1 at 0.0000 0.0000 0.9902; neighbours 12 Cl at 3.52–3.54 Å
Ag ×1 at 0.5000 0.5000 0.4875; neighbours 6 Cl at 2.50 Å
Cl ×2 at 0.0000 0.5000 0.4874; neighbours 2 Ag at 2.50 Å, 4 K at 3.52–3.54 Å
Cl ×1 at 0.5000 0.5000 0.9875; neighbours 2 Ag at 2.50 Å, 4 K at 3.53 Å
Volume 124.5 Å³ per formula unit, formation energy -135 kcal/mol